Polymorphs of Sr3In2N4 (calculated, machine-learned potential, ±1.4 kcal/mol)

1) C2/c, 157.4 Å³ per formula unit, relative energy 0.0 kcal/mol; a = 11.482 Å, b = 9.069 Å, c = 6.047 Å, β = 90.6 °
   Sr (0.614, 0.365, 0.049): 6 N at 2.56–3.24 Å
   Sr (0.500, 0.104, 0.750): 6 N at 2.56–2.81 Å
   In (0.297, 0.881, 0.601): 4 N at 2.16–2.27 Å, 1 In at 2.87 Å
   N (0.613, 0.329, 0.515): 2 In at 2.22–2.27 Å, 5 Sr at 2.66–3.24 Å
   N (0.345, 0.913, 0.943): 2 In at 2.16 Å, 4 Sr at 2.56–2.77 Å
2) Pnna, 162.6 Å³ per formula unit, relative energy 8.9 kcal/mol; a = 6.188 Å, b = 10.936 Å, c = 9.609 Å
   Sr (0.608, 0.155, 0.412): 6 N at 2.52–3.40 Å
   Sr (0.750, 0.500, 0.401): 6 N at 2.75–2.90 Å
   In (0.750, 0.500, 0.733): 4 N at 2.16–2.19 Å, 2 In at 2.81 Å
   In (0.646, 0.250, 0.750): 4 N at 2.18–2.28 Å, 2 In at 2.81 Å
   N (0.893, 0.351, 0.616): 2 In at 2.16–2.28 Å, 5 Sr at 2.54–3.40 Å
   N (0.483, 0.409, 0.840): 2 In at 2.18 Å, 4 Sr at 2.52–2.90 Å

Polymorphs of Sr3Ir2O7 (±8 kJ/mol)

1) Ccce, 156.7 Å³ per formula unit, energy above the lowest 0.0 kJ/mol
   Sr: 9 to 12 O at 2.41–3.12 Å
   Ir: 6 O at 1.99–2.03 Å
   O: 1 to 2 Ir at 1.99–2.03 Å, 4 to 5 Sr at 2.41–3.12 Å

2) P1, 168.9 Å³ per formula unit, energy above the lowest 208.2 kJ/mol
   Sr: 9 to 10 O at 2.44–3.10 Å
   Ir: 4 to 5 O at 1.86–2.08 Å
   O: 1 to 2 Ir at 1.86–2.08 Å, 4 Sr at 2.44–3.10 Å

3) I4/mmm, 156.9 Å³ per formula unit, energy above the lowest 38.6 kJ/mol
   Sr: 9 to 12 O at 2.41–2.79 Å
   Ir: 6 O at 1.96–2.03 Å
   O: 1 to 2 Ir at 1.96–2.03 Å, 4 to 5 Sr at 2.41–2.79 Å